Crystal structure (calculated, ±0.03 eV/atom)

MgMo2W2Te4Se2S2
Space group P1 (No. 1), 13 atoms in the conventional cell
Cell: a = 3.351 Å, b = 3.352 Å, c = 39.070 Å, α = 88.15 °, β = 88.89 °, γ = 60.00 °
Mg ×1 at 0.7852 0.7689 0.7966
Te ×1 at 0.8067 0.9415 0.3081
Te ×1 at 0.7778 0.7122 0.9714
Te ×1 at 0.7824 0.7459 0.8759
Te ×1 at 0.8019 0.9078 0.4035
Mo ×1 at 0.4468 0.3957 0.9237
Mo ×1 at 0.1376 0.2580 0.3557
W ×1 at 0.7950 0.8571 0.5299
W ×1 at 0.1227 0.1358 0.6890
Se ×1 at 0.1262 0.1755 0.5721
Se ×1 at 0.1305 0.2053 0.4878
S ×1 at 0.7912 0.8159 0.6507
S ×1 at 0.7875 0.7890 0.7273
Volume 379.9 Å³ per formula unit, formation energy -0.418 eV/atom

Crystal structures (±0.7 kcal/mol per atom)

MgMo2WTe2Se2S2
Space group P1 (No. 1), 10 atoms in the conventional cell
Cell: a = 3.323 Å, b = 3.323 Å, c = 33.008 Å, α = 87.39 °, β = 87.23 °, γ = 60.00 °
Mg ×1 at 0.2324 0.2186 0.2425
Te ×1 at 0.8066 0.8085 0.5100
Te ×1 at 0.7678 0.7763 0.6242
Mo ×1 at 0.6066 0.5899 0.1067
Mo ×1 at 0.8581 0.8484 0.3684
W ×1 at 0.1205 0.1257 0.5672
Se ×1 at 0.2901 0.2706 0.0568
Se ×1 at 0.2562 0.2424 0.1570
S ×1 at 0.1760 0.1689 0.4139
S ×1 at 0.2069 0.1946 0.3228
Volume 315.3 Å³ per formula unit, formation energy −109 kcal/mol

MgMoW3Te4Se2S2
Space group P1 (No. 1), 13 atoms in the conventional cell
Cell: a = 3.360 Å, b = 3.360 Å, c = 39.567 Å, α = 88.99 °, β = 88.22 °, γ = 60.00 °
Mg ×1 at 0.9778 0.4677 0.4505
Te ×1 at 0.5723 0.1196 0.6752
Te ×1 at 0.0468 0.4684 0.2768
Te ×1 at 0.5394 0.1165 0.7696
Te ×1 at 0.0138 0.4653 0.3713
Mo ×1 at 0.4994 0.1102 0.8932
W ×1 at 0.6088 0.1287 0.5566
W ×1 at 0.8893 0.4514 0.7224
W ×1 at 0.3636 0.8002 0.3240
Se ×1 at 0.8183 0.4422 0.9346
Se ×1 at 0.8471 0.4449 0.8518
S ×1 at 0.9290 0.4608 0.5944
S ×1 at 0.9554 0.4632 0.5189
Volume 386.6 Å³ per formula unit, formation energy −105 kcal/mol